Polymorphs of LiCo2Mn4O12 (computed, from a machine-learned potential, ±3 kcal/mol)

1) C2, 196.2 Å³ per formula unit, relative energy 3.1 kcal/mol
   Li: 4 O at 2.03–2.06 Å
   Mn: 6 O at 1.87–1.93 Å, 1 Mn at 2.81 Å
   Co: 6 O at 1.88–1.94 Å
   O: 2 Mn at 1.87–1.93 Å, 1 Co at 1.88–1.94 Å, 0 to 1 Li at 2.03–2.06 Å

2) Cm, 192.1 Å³ per formula unit, relative energy 0.0 kcal/mol
   Li: 6 O at 2.11–2.21 Å
   Mn: 6 O at 1.88–1.93 Å, 1 to 2 Mn at 2.82 Å
   Co: 6 O at 1.87–1.93 Å
   O: 1 Co at 1.87–1.93 Å, 2 Mn at 1.88–1.93 Å, 0 to 1 Li at 2.11–2.21 Å

Polymorphs of LiCo2O4 (±1.1 kcal/mol)

A) Fd-3m, 62.4 Å³ per formula unit, energy above the lowest 0.0 kcal/mol; a = 7.935 Å; origin choice 2
   Li (0.375, 0.875, 0.375): 4 O at 1.90 Å
   Co (0.500, 0.000, 0.000): 6 O at 1.89 Å
   O (0.487, 0.987, 0.763): 3 Co at 1.89 Å, 1 Li at 1.90 Å

B) C2/m, 63.6 Å³ per formula unit, energy above the lowest 7.6 kcal/mol; a = 9.606 Å, b = 2.796 Å, c = 4.817 Å, β = 100.4 °
   Li (0.500, 0.000, 0.000): 6 O at 2.09 Å
   Co (0.745, 0.000, 0.748): 6 O at 1.87–1.90 Å
   O (0.357, 0.500, 0.112): 3 Co at 1.88–1.90 Å, 2 Li at 2.10 Å
   O (0.349, 0.000, 0.628): 3 Co at 1.87 Å, 1 Li at 2.09 Å

C) Pbcn, 66.1 Å³ per formula unit, energy above the lowest 8.3 kcal/mol; a = 5.584 Å, b = 4.800 Å, c = 9.859 Å
   Li (0.000, 0.843, 0.250): 4 O at 2.01 Å
   Co (0.625, 0.754, 0.004): 6 O at 1.87–1.89 Å
   O (0.626, 0.577, 0.403): 3 Co at 1.87–1.89 Å, 1 Li at 2.01 Å
   O (0.623, 0.091, 0.101): 3 Co at 1.87 Å, 1 Li at 2.02 Å

Polymorphs of LiCo2OF5 (±7 meV/atom)

A) Pc, 92.8 Å³ per formula unit, energy above the lowest 24 meV/atom
   Li: 5 F at 1.92–2.05 Å, 1 O at 2.11–2.29 Å
   Co: 0 to 2 O at 1.70–1.93 Å, 4 to 6 F at 1.89–2.11 Å
   O: 2 Co at 1.70–1.93 Å, 1 Li at 2.11–2.29 Å
   F: 2 Co at 1.89–2.11 Å, 1 Li at 1.92–2.05 Å
B) P1, 90.4 Å³ per formula unit, energy above the lowest 10 meV/atom
   Li: 5 F at 1.89–2.00 Å, 1 O at 2.12–2.15 Å
   Co: 1 O at 1.75–1.77 Å, 5 F at 1.94–2.03 Å
   O: 2 Co at 1.75–1.77 Å, 1 Li at 2.12–2.15 Å
   F: 1 Li at 1.89–2.00 Å, 2 Co at 1.94–2.03 Å
C) Cc, 93.7 Å³ per formula unit, energy above the lowest 0 meV/atom
   Li: 5 F at 1.91–2.02 Å, 1 O at 2.19 Å
   Co: 1 O at 1.76 Å, 5 F at 1.95–2.01 Å
   O: 2 Co at 1.76 Å, 1 Li at 2.19 Å
   F: 2 Co at 1.95–2.01 Å, 1 Li at 1.91–2.02 Å

Polymorphs of LiCo2S3O12 (±12 kJ/mol)

A) R-3, 215.4 Å³ per formula unit, relative energy 7.5 kJ/mol; a = 8.490 Å, c = 20.707 Å
   Li: 6 O at 2.19–2.25 Å
   Co: 6 O at 1.93–2.08 Å
   S: 4 O at 1.44–1.49 Å
   O: 1 S at 1.44–1.49 Å, 1 Co at 1.93–2.08 Å, 0 to 1 Li at 2.19–2.25 Å

B) P2_1/c, 208.2 Å³ per formula unit, relative energy 0.0 kJ/mol; a = 8.235 Å, b = 8.611 Å, c = 14.279 Å, β = 124.7 °
   Li: 4 O at 1.94–1.97 Å
   Co: 6 O at 1.94–2.12 Å
   S: 4 O at 1.44–1.49 Å
   O: 1 S at 1.44–1.49 Å, 1 Co at 1.94–2.12 Å, 0 to 1 Li at 1.94–1.97 Å

Polymorphs of LiCo2S4 (±1.1 kcal/mol)

1) Imma, 108.2 Å³ per formula unit, energy above the lowest 30.6 kcal/mol; a = 6.597 Å, b = 6.853 Å, c = 9.571 Å
   Li (0.250, 0.250, 0.250): 6 S at 2.38–2.42 Å
   Co (0.000, 0.250, 0.872): 4 S at 2.11–2.18 Å
   Co (0.500, 0.000, 0.000): 6 S at 2.26–2.28 Å
   S (0.272, 0.750, 0.999): 3 Co at 2.18–2.28 Å, 1 Li at 2.38 Å
   S (0.000, 0.993, 0.264): 2 Co at 2.11–2.26 Å, 2 Li at 2.42 Å
2) Fd-3m, 108.8 Å³ per formula unit, energy above the lowest 0.0 kcal/mol; a = 9.548 Å; origin choice 2
   Li (0.625, 0.125, 0.125): 4 S at 2.30 Å
   Co (0.000, 0.750, 0.750): 6 S at 2.26 Å
   S (0.736, 0.514, 0.014): 3 Co at 2.26 Å, 1 Li at 2.30 Å

Polymorphs of LiCo3MnO8 (±7 meV/atom)

1) R-3m, 128.5 Å³ per formula unit, relative energy 0 meV/atom
   Li: 6 O at 2.12 Å
   Mn: 6 O at 1.90 Å
   Co: 6 O at 1.86–1.88 Å
   O: 3 Co at 1.86 Å
   O: 2 Co at 1.88 Å, 1 Mn at 1.90 Å, 1 Li at 2.12 Å

2) C2/m, 129.3 Å³ per formula unit, relative energy 14 meV/atom
   Li: 6 O at 2.10–2.15 Å
   Mn: 6 O at 1.89 Å
   Co: 6 O at 1.89 Å
   Co: 6 O at 1.87 Å
   O: 2 Co at 1.87 Å, 1 Mn at 1.89 Å
   O: 3 Co at 1.87–1.89 Å, 1 Li at 2.10 Å
   O: 2 Co at 1.87–1.90 Å, 1 Mn at 1.89 Å, 1 Li at 2.15 Å

3) C2/m, 128.5 Å³ per formula unit, relative energy 0 meV/atom
   Li: 6 O at 2.11 Å
   Mn: 6 O at 1.90 Å
   Co: 6 O at 1.86–1.88 Å
   Co: 6 O at 1.86–1.88 Å
   O: 3 Co at 1.86 Å
   O: 2 Co at 1.88 Å, 1 Mn at 1.90 Å, 1 Li at 2.11 Å
   O: 2 Co at 1.88 Å, 1 Mn at 1.90 Å, 1 Li at 2.12 Å